ZnCr4O8 polymorphs (computed, ±8 kJ/mol)

1) C2/m, 140.3 Å³ per formula unit, energy above the lowest 20.9 kJ/mol; a = 10.025 Å, b = 5.744 Å, c = 5.896 Å, β = 124.3 °
   Zn: 6 O at 2.14–2.16 Å
   Cr: 6 O at 1.89–2.00 Å
   O: 3 Cr at 1.89–2.00 Å, 0 to 1 Zn at 2.14–2.16 Å

2) Cm, 140.5 Å³ per formula unit, energy above the lowest 0.0 kJ/mol; a = 13.939 Å, b = 2.914 Å, c = 9.154 Å, β = 130.9 °
   Zn: 5 O at 2.06–2.17 Å
   Cr: 6 O at 1.82–2.14 Å
   O: 3 Cr at 1.82–2.14 Å, 0 to 2 Zn at 2.06–2.17 Å

---

Mg6ZnCrO8 polymorphs (±7 meV/atom)

A) P4/mmm, 150.9 Å³ per formula unit, energy above the lowest 0 meV/atom; a = 4.191 Å, c = 8.590 Å
   Mg: 6 O at 2.10–2.19 Å
   Zn: 6 O at 2.07–2.10 Å
   Cr: 6 O at 2.10–2.22 Å
   O: 0 to 2 Zn at 2.07–2.10 Å, 4 to 6 Mg at 2.10–2.19 Å, 0 to 2 Cr at 2.10–2.22 Å

B) P4/mmm, 150.5 Å³ per formula unit, energy above the lowest 1 meV/atom; a = 4.241 Å, c = 8.366 Å
   Mg: 6 O at 2.07–2.12 Å
   Zn: 6 O at 2.11 Å
   Cr: 6 O at 2.11 Å
   O: 2 to 6 Mg at 2.07–2.12 Å, 0 to 2 Zn at 2.11 Å, 0 to 2 Cr at 2.11 Å

---

ZnCr4S8 polymorphs

A) R3m, 227.7 Å³ per formula unit, energy above the lowest 9 meV/atom
   Zn: 6 S at 2.46 Å
   Cr: 6 S at 2.38–2.39 Å
   Cr: 6 S at 2.35–2.40 Å
   S: 3 Cr at 2.36–2.39 Å, 1 Zn at 2.47 Å
   S: 3 Cr at 2.35 Å
   S: 3 Cr at 2.39 Å
   S: 3 Cr at 2.38–2.40 Å, 1 Zn at 2.46 Å
B) R3m, 230.8 Å³ per formula unit, energy above the lowest 0 meV/atom
   Zn: 6 S at 2.49–2.51 Å
   Cr: 6 S at 2.35–2.39 Å
   Cr: 6 S at 2.37–2.39 Å
   S: 3 Cr at 2.37–2.39 Å, 1 Zn at 2.49 Å
   S: 3 Cr at 2.35–2.39 Å, 1 Zn at 2.51 Å
   S: 3 Cr at 2.35 Å
   S: 3 Cr at 2.39 Å

---

Cs3AX6 (Fm-3m), formation energy in eV per formula unit (±0.03 eV per atom)

| A \ X | F | Cl | I |
| --- | --- | --- | --- |
| Al |  | -21.52 | -13.22 |
| Ga | -30.64 | -19.44 | -12.00 |
| In |  |  | -12.48 |
| Tl | -25.91 | -17.21 | -11.01 |